Crystal structures of Rb3Hg (calculated, ±7 meV/atom)

A) Pm-3m, 224.2 Å³ per formula unit, relative energy 0 meV/atom; a = 6.075 Å
   Rb (0.500, 0.000, 0.000): 4 Hg at 4.30 Å, 8 Rb at 4.30 Å
   Hg (0.500, 0.500, 0.500): 12 Rb at 4.30 Å
B) Fm-3m, 221.4 Å³ per formula unit, relative energy 1 meV/atom; a = 9.603 Å
   Rb (0.250, 0.750, 0.750): 10 Rb at 4.16–4.80 Å, 4 Hg at 4.16 Å
   Rb (0.000, 0.000, 0.500): 8 Rb at 4.16 Å
   Hg (0.500, 0.000, 0.500): 8 Rb at 4.16 Å

---

Relaxed crystal structure (±0.03 eV per atom)

Rb2HgYCl6
Space group Fm-3m (No. 225), 40 atoms in the conventional cell
Cell: a = 10.891 Å
Rb ×8 at 0.7500 0.2500 0.2500; neighbours 12 Cl at 3.85 Å
Y ×4 at 0.5000 0.0000 0.5000; neighbours 6 Cl at 2.60 Å
Hg ×4 at 0.0000 0.0000 0.5000; neighbours 6 Cl at 2.84 Å
Cl ×24 at 0.7389 0.0000 0.5000; neighbours 1 Y at 2.60 Å, 1 Hg at 2.84 Å, 4 Rb at 3.85 Å
Volume 323.0 Å³ per formula unit, formation energy -19.57 eV per formula unit
Same arrangement of atoms: K2NaCeF6, Ca2ZnWO6, Ba2EuCrO6, Ba2PrIrO6

---

Rb2HgBiJ6 in Fm-3m (No. 225): J = F, Cl and I (±0.03 eV/atom)

| compound | a (Å) | energy of formation (eV/atom) |
| --- | --- | --- |
| Rb2HgBiF6 | 9.405 | -2.185 |
| Rb2HgBiCl6 | 10.824 | -1.357 |
| Rb2HgBiI6 | 12.081 | -0.833 |

---

Relaxed crystal structure (±0.03 eV per atom)

### Rb2HgGaF6
Space group Fm-3m (No. 225), 40 atoms in the conventional cell
Cell: a = 8.771 Å
Rb ×8 at 0.2500 0.2500 0.2500
Ga ×4 at 0.0000 0.5000 0.5000
Hg ×4 at 0.5000 0.5000 0.5000
F ×24 at 0.5000 0.5000 0.2155
Volume 168.7 Å³ per formula unit, formation energy -25.48 eV per formula unit
Same arrangement of atoms: Ba2SmMoO6, Rb2KInCl6, Cs2NaCrCl6

---

Rb2HgYJ6 in Fm-3m (No. 225): J = F, Cl, Br and I (±0.7 kcal/mol per atom)

compound   a (Å)   volume per formula unit (Å³)  formation energy (kcal/mol)
Rb2HgYF6   9.305   201.4                         -691
Rb2HgYCl6  10.891  323.0                         -451
Rb2HgYBr6  11.391  369.5                         -374
Rb2HgYI6   12.162  449.8                         -288

---

Relaxed crystal structures (±1.2 kcal/mol per atom)

RhHg3
Space group P6_3/mmc (No. 194), 8 atoms in the conventional cell
Cell: a = 5.868 Å, c = 4.844 Å
Hg ×6 at 0.3409 0.1704 0.7500; neighbours 8 Hg at 2.87–3.00 Å, 4 Rh at 2.93 Å
Rh ×2 at 0.6667 0.3333 0.2500; neighbours 12 Hg at 2.93 Å
Volume 72.2 Å³ per formula unit, formation energy 2 kcal/mol
Same arrangement of atoms: Re3Ru, CrCo3, Ag3Ga, Ba3Tm

Cs2LiF3
Space group Cmcm (No. 63), 24 atoms in the conventional cell
Cell: a = 3.764 Å, b = 21.315 Å, c = 6.023 Å
Cs ×4 at 0.0000 0.7014 0.2500; neighbours 6 F at 2.88–3.02 Å
Cs ×4 at 0.5000 0.5845 0.7500; neighbours 9 F at 3.01–3.73 Å
Li ×4 at 0.0000 0.5466 0.2500; neighbours 4 F at 1.80–2.10 Å
F ×4 at 0.0000 0.9093 0.7500; neighbours 2 Li at 2.10 Å, 5 Cs at 3.01–3.73 Å
F ×4 at 0.5000 0.0000 0.5000; neighbours 2 Li at 1.80 Å, 4 Cs at 3.01 Å
F ×4 at 0.5000 0.8036 0.2500; neighbours 6 Cs at 2.88–3.04 Å
Volume 120.8 Å³ per formula unit, formation energy -407 kcal/mol

AgNdH18C20N6O12
Space group P-1 (No. 2), 116 atoms in the conventional cell
Cell: a = 6.759 Å, b = 12.084 Å, c = 14.616 Å, α = 79.00 °, β = 77.49 °, γ = 79.54 °
Nd ×2 at 0.8397 0.4833 0.3043; neighbours 9 O at 2.36–2.65 Å
Ag ×2 at 0.7316 0.0749 0.9914; neighbours 3 N at 2.16–2.33 Å
H ×2 at 0.8759 0.1038 0.7475; neighbours 1 C at 1.08 Å
H ×2 at 0.0966 0.2229 0.2136; neighbours 1 C at 1.08 Å
H ×2 at 0.2015 0.3265 0.3932; neighbours 1 O at 0.98 Å
H ×2 at 0.8208 0.0618 0.3497; neighbours 1 C at 1.08 Å
H ×2 at 0.3955 0.5792 0.3510; neighbours 1 O at 0.97 Å
H ×2 at 0.3425 0.3264 0.1785; neighbours 1 C at 1.08 Å
H ×2 at 0.3667 0.9401 0.7627; neighbours 1 C at 1.08 Å
H ×2 at 0.6911 0.2134 0.6020; neighbours 1 C at 1.08 Å
H ×2 at 0.4241 0.5854 0.4519; neighbours 1 O at 0.97 Å
H ×2 at 0.8481 0.4365 0.9690; neighbours 1 C at 1.08 Å
H ×2 at 0.8904 0.6470 0.4344; neighbours 1 O at 0.99 Å
H ×2 at 0.3092 0.3995 0.3019; neighbours 1 O at 0.97 Å
H ×2 at 0.6895 0.8544 0.6219; neighbours 1 C at 1.08 Å
H ×2 at 0.5638 0.7090 0.2523; neighbours 1 O at 0.97 Å
H ×2 at 0.1468 0.2104 0.9235; neighbours 1 C at 1.08 Å
H ×2 at 0.4168 0.2715 0.8902; neighbours 1 C at 1.08 Å
H ×2 at 0.7424 0.7504 0.2846; neighbours 1 O at 0.98 Å
H ×2 at 0.0735 0.6347 0.3488; neighbours 1 O at 0.97 Å
C ×2 at 0.4267 0.3325 0.1064; neighbours 1 H at 1.08 Å, 2 C at 1.39 Å
C ×2 at 0.0738 0.2028 0.1484; neighbours 1 H at 1.08 Å, 2 N at 1.31–1.36 Å
C ×2 at 0.6774 0.4264 0.1558; neighbours 2 O at 1.26 Å, 1 C at 1.50 Å
C ×2 at 0.7816 0.0530 0.4263; neighbours 1 H at 1.08 Å, 2 C at 1.39 Å
C ×2 at 0.7097 0.1391 0.5681; neighbours 1 H at 1.08 Å, 2 C at 1.38 Å
C ×2 at 0.7125 0.3950 0.9884; neighbours 1 H at 1.08 Å, 2 C at 1.39 Å
C ×2 at 0.7786 0.8417 0.4351; neighbours 2 O at 1.26 Å, 1 C at 1.51 Å
C ×2 at 0.6047 0.3829 0.0816; neighbours 3 C at 1.39–1.50 Å
C ×2 at 0.6422 0.3553 0.9194; neighbours 3 C at 1.39–1.50 Å
C ×2 at 0.1003 0.1963 0.9997; neighbours 1 H at 1.08 Å, 2 N at 1.31–1.35 Å
C ×2 at 0.4808 0.9779 0.7825; neighbours 1 H at 1.08 Å, 2 N at 1.31–1.36 Å
C ×2 at 0.3613 0.2916 0.0373; neighbours 2 C at 1.39 Å, 1 N at 1.42 Å
C ×2 at 0.7400 0.0638 0.7757; neighbours 1 H at 1.08 Å, 2 N at 1.31–1.35 Å
C ×2 at 0.6854 0.0329 0.6210; neighbours 2 C at 1.38 Å, 1 N at 1.42 Å
C ×2 at 0.4683 0.3022 0.9442; neighbours 1 H at 1.08 Å, 2 C at 1.39 Å
C ×2 at 0.7848 0.2632 0.4126; neighbours 2 O at 1.25–1.27 Å, 1 C at 1.49 Å
C ×2 at 0.7075 0.9367 0.5791; neighbours 1 H at 1.08 Å, 2 C at 1.38 Å
C ×2 at 0.7581 0.1489 0.4699; neighbours 3 C at 1.39–1.49 Å
C ×2 at 0.7518 0.3716 0.8176; neighbours 2 O at 1.25 Å, 1 C at 1.50 Å
C ×2 at 0.7558 0.9468 0.4805; neighbours 3 C at 1.39–1.51 Å
N ×2 at 0.6382 0.0235 0.7216; neighbours 3 C at 1.35–1.42 Å
N ×2 at 0.6504 0.0436 0.8648; neighbours 1 C at 1.31 Å, 1 N at 1.38 Å, 1 Ag at 2.16 Å
N ×2 at 0.1857 0.2353 0.0608; neighbours 3 C at 1.35–1.42 Å
N ×2 at 0.9305 0.1465 0.1422; neighbours 1 C at 1.31 Å, 1 N at 1.38 Å
N ×2 at 0.9488 0.1426 0.0472; neighbours 1 C at 1.31 Å, 1 N at 1.38 Å, 1 Ag at 2.17 Å
N ×2 at 0.4857 0.9889 0.8693; neighbours 1 C at 1.31 Å, 1 N at 1.38 Å, 1 Ag at 2.33 Å
O ×2 at 0.7118 0.7009 0.2447; neighbours 2 H at 0.97 Å, 1 Nd at 2.65 Å
O ×2 at 0.8317 0.2720 0.3239; neighbours 1 C at 1.25 Å, 1 Nd at 2.52 Å
O ×2 at 0.5543 0.4452 0.2320; neighbours 1 C at 1.27 Å, 1 Nd at 2.54 Å
O ×2 at 0.7623 0.3485 0.4549; neighbours 1 C at 1.27 Å, 1 Nd at 2.49 Å
O ×2 at 0.8603 0.4440 0.1410; neighbours 1 C at 1.26 Å, 1 Nd at 2.49 Å
O ×2 at 0.9743 0.5924 0.3934; neighbours 2 H at 0.97–0.99 Å, 1 Nd at 2.42 Å
O ×2 at 0.7673 0.7485 0.4911; neighbours 1 C at 1.26 Å
O ×2 at 0.1847 0.3661 0.3299; neighbours 2 H at 0.97 Å, 1 Nd at 2.56 Å
O ×2 at 0.8064 0.8536 0.3462; neighbours 1 C at 1.26 Å
O ×2 at 0.4885 0.5518 0.3952; neighbours 2 H at 0.97 Å, 1 Nd at 2.53 Å
O ×2 at 0.8898 0.4334 0.7998; neighbours 1 C at 1.25 Å, 1 Nd at 2.36 Å
O ×2 at 0.7022 0.3245 0.7576; neighbours 1 C at 1.26 Å
Volume 565.8 Å³ per formula unit, formation energy -764 kcal/mol

CrV2Se4
Space group C2/m (No. 12), 14 atoms in the conventional cell
Cell: a = 13.108 Å, b = 3.423 Å, c = 6.134 Å, β = 115.36 °
V ×4 at 0.7425 0.0000 0.1805; neighbours 6 Se at 2.44–2.70 Å, 2 V at 2.87 Å
Cr ×2 at 0.5000 0.5000 0.5000; neighbours 6 Se at 2.51–2.55 Å
Se ×4 at 0.8938 0.0000 0.0484; neighbours 3 V at 2.44 Å, 1 Cr at 2.51 Å
Se ×4 at 0.6396 0.0000 0.4792; neighbours 2 Cr at 2.55 Å, 3 V at 2.63–2.70 Å
Volume 124.3 Å³ per formula unit, formation energy -136 kcal/mol

W3SbP6O24
Space group P1 (No. 1), 34 atoms in the conventional cell
Cell: a = 8.573 Å, b = 8.604 Å, c = 8.863 Å, α = 90.73 °, β = 118.61 °, γ = 119.56 °
Sb ×1 at 0.7289 0.8631 0.5860; neighbours 6 O at 2.16–2.33 Å
P ×1 at 0.4879 0.4596 0.2418; neighbours 4 O at 1.50–1.59 Å
P ×1 at 0.2173 0.7518 0.2546; neighbours 4 O at 1.50–1.57 Å
P ×1 at 0.7853 0.0370 0.2508; neighbours 4 O at 1.50–1.58 Å
P ×1 at 0.2470 0.9716 0.7507; neighbours 4 O at 1.48–1.55 Å
P ×1 at 0.7806 0.2747 0.7505; neighbours 4 O at 1.48–1.56 Å
P ×1 at 0.4758 0.5047 0.7511; neighbours 4 O at 1.48–1.57 Å
W ×1 at 0.2810 0.1374 0.4296; neighbours 6 O at 1.89–2.00 Å
W ×1 at 0.7187 0.3567 0.0812; neighbours 6 O at 1.88–2.00 Å
W ×1 at 0.2786 0.6426 0.9217; neighbours 6 O at 1.87–2.02 Å
O ×1 at 0.5740 0.4642 0.9271; neighbours 1 P at 1.52 Å, 1 W at 1.95 Å
O ×1 at 0.4774 0.1034 0.9226; neighbours 1 P at 1.54 Å, 1 W at 1.92 Å
O ×1 at 0.3380 0.3088 0.2854; neighbours 1 P at 1.53 Å, 1 W at 2.00 Å
O ×1 at 0.8177 0.3586 0.9287; neighbours 1 P at 1.54 Å, 1 W at 1.91 Å
O ×1 at 0.6033 0.3777 0.2086; neighbours 1 P at 1.59 Å, 1 W at 1.88 Å
O ×1 at 0.6672 0.6444 0.3928; neighbours 1 P at 1.50 Å, 1 Sb at 2.20 Å
O ×1 at 0.2622 0.9504 0.2784; neighbours 1 P at 1.54 Å, 1 W at 1.97 Å
O ×1 at 0.9966 0.6125 0.2207; neighbours 1 P at 1.52 Å, 1 W at 2.00 Å
O ×1 at 0.8463 0.2310 0.2254; neighbours 1 P at 1.54 Å, 1 W at 1.97 Å
O ×1 at 0.2572 0.9734 0.5805; neighbours 1 P at 1.55 Å, 1 W at 1.96 Å
O ×1 at 0.1034 0.0243 0.7430; neighbours 1 P at 1.48 Å, 1 Sb at 2.33 Å
O ×1 at 0.5879 0.2703 0.5904; neighbours 1 P at 1.56 Å, 1 W at 1.91 Å
O ×1 at 0.3871 0.7400 0.4089; neighbours 1 P at 1.50 Å, 1 Sb at 2.16 Å
O ×1 at 0.9818 0.0305 0.2897; neighbours 1 P at 1.58 Å, 1 W at 1.89 Å
O ×1 at 0.7640 0.0314 0.4090; neighbours 1 P at 1.50 Å, 1 Sb at 2.17 Å
O ×1 at 0.1764 0.7718 0.7635; neighbours 1 P at 1.54 Å, 1 W at 1.95 Å
O ×1 at 0.9799 0.4194 0.7551; neighbours 1 P at 1.52 Å, 1 W at 1.97 Å
O ×1 at 0.7307 0.0816 0.7329; neighbours 1 P at 1.48 Å, 1 Sb at 2.26 Å
O ×1 at 0.3022 0.3232 0.5882; neighbours 1 P at 1.53 Å, 1 W at 1.99 Å
O ×1 at 0.3508 0.5780 0.7747; neighbours 1 P at 1.57 Å, 1 W at 1.87 Å
O ×1 at 0.2127 0.7060 0.0796; neighbours 1 P at 1.57 Å, 1 W at 1.90 Å
O ×1 at 0.6465 0.6498 0.7303; neighbours 1 P at 1.48 Å, 1 Sb at 2.27 Å
O ×1 at 0.5869 0.8698 0.0807; neighbours 1 P at 1.52 Å, 1 W at 2.01 Å
O ×1 at 0.3487 0.4805 0.0657; neighbours 1 P at 1.53 Å, 1 W at 2.02 Å
Volume 471.9 Å³ per formula unit, formation energy -1738 kcal/mol

MgNi4Fe2O8
Space group I-4m2 (No. 119), 30 atoms in the conventional cell
Cell: a = 5.776 Å, c = 10.073 Å
Mg ×2 at 0.0000 0.5000 0.2500; neighbours 4 O at 1.95 Å
Fe ×2 at 0.0000 0.0000 0.5000; neighbours 4 O at 1.90 Å
Fe ×2 at 0.5000 0.0000 0.2500; neighbours 4 O at 1.96 Å
Ni ×8 at 0.5000 0.7397 0.5762; neighbours 5 O at 2.02 Å
O ×8 at 0.2575 0.5000 0.6239; neighbours 1 Fe at 1.96 Å, 3 Ni at 2.02 Å
O ×8 at 0.2714 0.0000 0.6070; neighbours 1 Fe at 1.90 Å, 1 Mg at 1.95 Å, 2 Ni at 2.02 Å
Volume 168.0 Å³ per formula unit, formation energy -416 kcal/mol

BaGdSnNbO6
Space group Pc (No. 7), 40 atoms in the conventional cell
Cell: a = 8.432 Å, b = 8.401 Å, c = 11.976 Å, β = 134.73 °
Ba ×2 at 0.9898 0.7501 0.9920; neighbours 12 O at 2.71–3.37 Å
Ba ×2 at 0.4847 0.2510 0.9860; neighbours 12 O at 2.72–3.52 Å
Gd ×2 at 0.9819 0.0045 0.7430; neighbours 6 O at 2.26–2.35 Å
Gd ×2 at 0.5218 0.4751 0.7498; neighbours 6 O at 2.21–2.42 Å
Nb ×2 at 0.9930 0.5016 0.2410; neighbours 6 O at 1.88–2.21 Å
Nb ×2 at 0.5040 0.0033 0.2544; neighbours 6 O at 1.89–2.14 Å
Sn ×2 at 0.4181 0.2544 0.4207; neighbours 4 O at 2.18–2.28 Å
Sn ×2 at 0.0982 0.7378 0.5305; neighbours 4 O at 2.14–2.94 Å
O ×2 at 0.2729 0.4873 0.2830; neighbours 1 Nb at 2.04 Å, 2 Sn at 2.28–2.94 Å, 1 Gd at 2.42 Å, 2 Ba at 2.80–3.32 Å
O ×2 at 0.2848 0.0237 0.2821; neighbours 1 Nb at 2.10 Å, 1 Gd at 2.26 Å, 1 Sn at 2.27 Å, 2 Ba at 2.89–3.37 Å
O ×2 at 0.7718 0.5415 0.7458; neighbours 1 Nb at 1.94 Å, 1 Gd at 2.21 Å, 2 Ba at 2.74–2.82 Å
O ×2 at 0.7051 0.9507 0.7343; neighbours 1 Nb at 1.91 Å, 1 Gd at 2.31 Å, 2 Ba at 2.72–2.77 Å
O ×2 at 0.0212 0.7292 0.2435; neighbours 1 Nb at 1.92 Å, 1 Gd at 2.26 Å, 2 Ba at 2.79–2.84 Å
O ×2 at 0.4621 0.7458 0.7574; neighbours 1 Nb at 2.14 Å, 2 Sn at 2.23–2.25 Å, 1 Gd at 2.35 Å, 2 Ba at 3.18–3.39 Å
O ×2 at 0.4393 0.7830 0.2266; neighbours 1 Nb at 1.89 Å, 1 Gd at 2.23 Å, 2 Ba at 2.71–2.87 Å
O ×2 at 0.0698 0.7369 0.8005; neighbours 1 Nb at 2.07 Å, 1 Sn at 2.18 Å, 1 Gd at 2.32 Å, 2 Ba at 2.81–3.52 Å
O ×2 at 0.7888 0.4848 0.0213; neighbours 1 Nb at 1.88 Å, 1 Gd at 2.31 Å, 2 Ba at 2.97–3.01 Å
O ×2 at 0.2237 0.4573 0.9961; neighbours 1 Sn at 2.14 Å, 1 Nb at 2.21 Å, 1 Gd at 2.26 Å, 2 Ba at 2.87–3.13 Å
O ×2 at 0.7375 0.9929 0.9774; neighbours 1 Nb at 1.90 Å, 1 Gd at 2.27 Å, 2 Ba at 2.86–3.09 Å
O ×2 at 0.2315 0.0522 0.0146; neighbours 1 Nb at 2.10 Å, 1 Sn at 2.17 Å, 1 Gd at 2.35 Å, 2 Ba at 2.91–3.14 Å
Volume 150.7 Å³ per formula unit, formation energy -682 kcal/mol

MgV2O2F6
Space group P1 (No. 1), 11 atoms in the conventional cell
Cell: a = 4.705 Å, b = 5.421 Å, c = 5.548 Å, α = 67.79 °, β = 87.91 °, γ = 89.25 °
Mg ×1 at 0.5081 0.0108 0.5346; neighbours 5 F at 1.93–2.07 Å, 1 O at 2.29 Å
V ×1 at 0.0352 0.0161 0.0445; neighbours 2 O at 1.65–1.99 Å, 4 F at 1.87–2.16 Å
V ×1 at 0.5299 0.4944 0.0057; neighbours 2 O at 1.63–2.04 Å, 4 F at 1.88–2.05 Å
O ×1 at 0.2724 0.1680 0.1513; neighbours 2 V at 1.65–2.04 Å, 1 Mg at 2.29 Å
O ×1 at 0.7755 0.3279 0.9165; neighbours 2 V at 1.63–1.99 Å
F ×1 at 0.7926 0.8879 0.3423; neighbours 1 V at 1.88 Å, 1 Mg at 1.94 Å
F ×1 at 0.2044 0.6759 0.1333; neighbours 2 V at 1.89–2.05 Å
F ×1 at 0.3484 0.6531 0.6875; neighbours 1 V at 1.88 Å, 1 Mg at 1.95 Å
F ×1 at 0.6366 0.3736 0.3574; neighbours 1 V at 1.89 Å, 1 Mg at 1.93 Å
F ×1 at 0.1867 0.1134 0.7039; neighbours 1 V at 1.87 Å, 1 Mg at 1.94 Å
F ×1 at 0.7104 0.8503 0.8850; neighbours 2 V at 1.98–2.16 Å, 1 Mg at 2.07 Å
Volume 130.9 Å³ per formula unit, formation energy -778 kcal/mol

---

Mixtures of solids and their lowest-energy products at 0 K

HgS + Sr ⟶ Hg + SrS   −4.47 ± 0.1 eV
ScF3 + AlF3: no products of lower energy found
HCl + GdCl3: no products of lower energy found
LiI + TmI3: no products of lower energy found
RhF3 + Hg2F2: no products of lower energy found
MgSe + HgSe: no products of lower energy found

---

HgS + Pb → Hg + PbS
Formation energies (kJ/mol): HgS -49; Pb 0; Hg 0; PbS -96.
ΔE = 1×(0) + 1×(-96) − 1×(-49) − 1×(0) = -47 ± 10 kJ/mol

30 As2S3 + 10 Cs2S → 4 As + 3 Cs2S3 + 7 Cs2As8S13
Formation energies (kJ/mol): As2S3 -88.22; Cs2S -361.14; As 0.00; Cs2S3 -495.15; Cs2As8S13 -931.74.
ΔE = 4×(0.00) + 3×(-495.15) + 7×(-931.74) − 30×(-88.22) − 10×(-361.14) ≈ -1750 ± 130 kJ/mol

Nd2S3 + Pr2S3: no products of lower energy found

---

Reactions of solids, 0 K

3 HgS + Na2S → Na2Hg3S4   -0.34 ± 0.2 eV
NiO + 3 MnO → NiMn3O4   0.08 ± 0.13 eV